Crystal structure (calculated, ±3 kJ/mol per atom)

Ni3OF5
Space group P-1 (No. 2), 18 atoms in the conventional cell
Cell: a = 4.626 Å, b = 5.518 Å, c = 7.625 Å, α = 86.41 °, β = 89.21 °, γ = 89.09 °
Ni ×2 at 0.4870 0.3361 0.6775; neighbours 1 O at 1.92 Å, 5 F at 1.99–2.04 Å
Ni ×1 at 0.5000 0.0000 0.0000; neighbours 2 O at 1.97 Å, 4 F at 1.99 Å
Ni ×2 at 0.9987 0.1684 0.3359; neighbours 6 F at 1.96–2.00 Å
Ni ×1 at 0.0000 0.5000 0.0000; neighbours 2 O at 1.94 Å, 4 F at 2.01 Å
O ×2 at 0.6947 0.7008 0.0952; neighbours 3 Ni at 1.92–1.97 Å
F ×2 at 0.8048 0.2005 0.1027; neighbours 3 Ni at 2.00 Å
F ×2 at 0.8063 0.8662 0.4320; neighbours 3 Ni at 1.99 Å
F ×2 at 0.8097 0.5309 0.7644; neighbours 3 Ni at 2.00 Å
F ×2 at 0.6961 0.0331 0.7657; neighbours 3 Ni at 1.96–2.00 Å
F ×2 at 0.6893 0.3646 0.4384; neighbours 3 Ni at 1.96–2.04 Å
Volume 97.1 Å³ per formula unit, formation energy -1680 kJ/mol